CrH17N4Cl2O3 polymorphs (calculated, ±7 meV/atom)

a) P-1, 238.1 Å³ per formula unit, relative energy 0 meV/atom
   Cr: 2 O at 1.97 Å, 4 N at 2.07 Å
   H: 0 to 1 O at 0.97 Å, 0 to 1 N at 1.02 Å
   N: 3 H at 1.02 Å, 1 Cr at 2.07 Å
   O: 1 to 2 H at 0.97 Å, 0 to 2 Cr at 1.97 Å

b) P2_1/c, 243.1 Å³ per formula unit, relative energy 0 meV/atom
   Cr: 2 O at 1.96 Å, 4 N at 2.07–2.09 Å
   H: 0 to 1 O at 0.97 Å, 0 to 1 N at 1.02 Å
   N: 3 H at 1.02 Å, 1 Cr at 2.07–2.09 Å
   O: 1 to 2 H at 0.97 Å, 0 to 2 Cr at 1.96 Å

Lowest-energy products of mixtures of solids, 0 K

CrCl3 + TaCl5: no products of lower energy found
2 Bi2S3 + 3 Th → 4 Bi + 3 ThS2   -1714 ± 110 kJ/mol
PCl5 + 2 TiCl4 → Ti2PCl13   -69 ± 11 kJ/mol
Sc2O3 + Eu2O3 → 2 EuScO3   -5 ± 16 kJ/mol
CF4 + SmF3: no products of lower energy found
TaF5 + TiF4: no products of lower energy found

2 CrCl3 + 3 Ba -> 2 Cr + 3 BaCl2   -1489 ± 20 kJ/mol
3 P2S5 + 10 Ac -> 6 P + 5 Ac2S3   -5592 ± 300 kJ/mol

2 CrCl3 + Ni = 2 CrCl2 + NiCl2   -0.14 ± 0.18 eV
HgCl2 + ThCl4: no products of lower energy found
Co2S3 + Ac2S3: no products of lower energy found
SrS + Mo: no products of lower energy found
SiCl4 + GaCl3: no products of lower energy found
Ac2O3 + PbO2: no products of lower energy found
PrF3 + AsF5: no products of lower energy found
Ga2Te3 + 2 La = 2 Ga + La2Te3   -7.10 ± 0.3 eV
MgCl2 + ZnCl2: no products of lower energy found
4 AgCl + U = 4 Ag + UCl4   -5.42 ± 0.18 eV